Relaxed crystal structure (computed, from a machine-learned potential, ±0.07 eV per atom)

Ac2PdSi
Space group Fm-3m (No. 225), 16 atoms in the conventional cell
Cell: a = 7.596 Å
Ac ×8 at 0.7500 0.2500 0.7500
Si ×4 at 0.5000 0.5000 0.5000
Pd ×4 at 0.0000 0.0000 0.0000
Volume 109.6 Å³ per formula unit, formation energy -2.25 eV per formula unit

AcPd2Sn
Space group Fm-3m (No. 225), 16 atoms in the conventional cell
Cell: a = 7.061 Å
Ac ×4 at 0.0000 0.0000 0.5000; neighbours 8 Pd at 3.06 Å, 6 Sn at 3.53 Å, 12 Ac at 4.99 Å
Sn ×4 at 0.0000 0.5000 0.5000; neighbours 8 Pd at 3.06 Å, 6 Ac at 3.53 Å
Pd ×8 at 0.7500 0.7500 0.2500; neighbours 4 Ac at 3.06 Å, 4 Sn at 3.06 Å
Volume 88.0 Å³ per formula unit, formation energy -2.87 eV per formula unit
Same arrangement of atoms: ThCu2In, ThPt2Cd, PaCu2In